Crystal structures (computed, from a machine-learned potential, ±0.7 kcal/mol per atom)

K9Ta2VS12
Space group P1 (No. 1), 96 atoms in the conventional cell
Cell: a = 9.179 Å, b = 14.033 Å, c = 21.315 Å, α = 78.34 °, β = 89.89 °, γ = 89.92 °
K: neighbours 7 S at 3.07–3.80 Å
Ta: neighbours 4 S at 2.26–2.28 Å
V: neighbours 4 S at 2.14–2.17 Å
S: neighbours 0 to 1 V at 2.14–2.17 Å, 5 to 6 K at 3.07–3.80 Å, 0 to 1 Ta at 2.26–2.28 Å
Volume 672.2 Å³ per formula unit, formation energy −767 kcal/mol

---

K2Tc3S6
Space group C2/c (No. 15), 88 atoms in the conventional cell
Cell: a = 16.354 Å, b = 9.642 Å, c = 11.779 Å, β = 91.54 °
K ×4 at 0.0000 0.6036 0.2500; neighbours 8 S at 3.10–3.86 Å
K ×4 at 0.0000 0.2135 0.2500; neighbours 8 S at 3.11–3.38 Å
K ×8 at 0.1165 0.2386 0.5218; neighbours 9 S at 3.05–3.90 Å
Tc ×8 at 0.3439 0.3479 0.0271; neighbours 5 S at 2.38–2.47 Å, 4 Tc at 2.59 Å
Tc ×8 at 0.2068 0.3216 0.1310; neighbours 5 S at 2.37–2.46 Å, 4 Tc at 2.60–2.62 Å
Tc ×8 at 0.7926 0.6032 0.0826; neighbours 5 S at 2.36–2.47 Å, 4 Tc at 2.59–2.62 Å
S ×8 at 0.3362 0.4113 0.8323; neighbours 3 Tc at 2.36–2.40 Å, 2 K at 3.11–3.67 Å
S ×8 at 0.7430 0.5395 0.4285; neighbours 3 Tc at 2.37–2.40 Å, 2 K at 3.05–3.18 Å
S ×8 at 0.1642 0.2266 0.7809; neighbours 3 Tc at 2.37–2.39 Å, 2 K at 3.13–3.16 Å
S ×8 at 0.0829 0.3609 0.0194; neighbours 3 Tc at 2.41 Å, 5 K at 3.38–3.90 Å
S ×8 at 0.9722 0.0292 0.5765; neighbours 1 S at 2.12 Å, 1 Tc at 2.47 Å, 3 K at 3.13–3.18 Å
S ×8 at 0.1467 0.4096 0.3066; neighbours 2 Tc at 2.46 Å, 3 K at 3.07–3.11 Å
Volume 232.1 Å³ per formula unit, formation energy −241 kcal/mol

---

K3TeS4
Space group P1 (No. 1), 32 atoms in the conventional cell
Cell: a = 10.337 Å, b = 11.036 Å, c = 11.064 Å, α = 110.20 °, β = 107.76 °, γ = 107.58 °
K ×1 at 0.7781 0.5429 0.2833; neighbours 6 S at 3.15–3.38 Å
K ×1 at 0.4919 0.7392 0.2505; neighbours 6 S at 3.14–3.27 Å
K ×1 at 0.7450 0.2155 0.4887; neighbours 6 S at 3.15–3.32 Å
K ×1 at 0.2451 0.7382 0.5147; neighbours 6 S at 3.15–3.30 Å
K ×1 at 0.4837 0.2545 0.7206; neighbours 6 S at 3.15–3.35 Å
K ×1 at 0.2336 0.4757 0.7542; neighbours 6 S at 3.15–3.31 Å
K ×1 at 0.0234 0.7756 0.7766; neighbours 6 S at 3.14–3.25 Å
K ×1 at 0.7598 0.7193 0.9853; neighbours 6 S at 3.14–3.38 Å
K ×1 at 0.2755 0.0212 0.2388; neighbours 6 S at 3.13–3.23 Å
K ×1 at 0.2631 0.2566 0.0264; neighbours 6 S at 3.17–3.25 Å
K ×1 at 0.7041 0.9987 0.7778; neighbours 6 S at 3.19–3.31 Å
K ×1 at 0.9482 0.2531 0.2363; neighbours 7 S at 3.16–3.97 Å
Te ×1 at 0.9794 0.4467 0.9867; neighbours 3 S at 2.34 Å
Te ×1 at 0.0082 0.0026 0.4369; neighbours 3 S at 2.34 Å
Te ×1 at 0.5623 0.5580 0.5431; neighbours 3 S at 2.33 Å
Te ×1 at 0.4810 0.0013 0.9910; neighbours 3 S at 2.34 Å
S ×1 at 0.9841 0.0099 0.0140; neighbours 6 K at 3.16–3.24 Å
S ×1 at 0.9854 0.4996 0.5267; neighbours 6 K at 3.14–3.23 Å
S ×1 at 0.5120 0.4901 0.0058; neighbours 6 K at 3.14–3.25 Å
S ×1 at 0.4740 0.9805 0.4901; neighbours 6 K at 3.14–3.24 Å
S ×1 at 0.9800 0.2617 0.8006; neighbours 1 Te at 2.35 Å, 4 K at 3.25–3.32 Å
S ×1 at 0.7596 0.3221 0.9986; neighbours 1 Te at 2.34 Å, 4 K at 3.15–3.31 Å
S ×1 at 0.1772 0.4947 0.1974; neighbours 1 Te at 2.34 Å, 4 K at 3.21–3.30 Å
S ×1 at 0.0498 0.8155 0.3007; neighbours 1 Te at 2.35 Å, 4 K at 3.15–3.38 Å
S ×1 at 0.1930 0.2129 0.4698; neighbours 1 Te at 2.34 Å, 4 K at 3.18–3.28 Å
S ×1 at 0.7851 0.9718 0.2650; neighbours 1 Te at 2.34 Å, 4 K at 3.20–3.24 Å
S ×1 at 0.4870 0.6765 0.7071; neighbours 1 Te at 2.33 Å, 4 K at 3.17–3.25 Å
S ×1 at 0.7277 0.7489 0.5325; neighbours 1 Te at 2.34 Å, 4 K at 3.21–3.27 Å
S ×1 at 0.7283 0.4954 0.6780; neighbours 1 Te at 2.35 Å, 4 K at 3.16–3.35 Å
S ×1 at 0.5394 0.2059 0.1982; neighbours 1 Te at 2.34 Å, 5 K at 3.13–3.97 Å
S ×1 at 0.3250 0.8039 0.0007; neighbours 1 Te at 2.35 Å, 4 K at 3.18–3.31 Å
S ×1 at 0.3100 0.0116 0.8036; neighbours 1 Te at 2.34 Å, 4 K at 3.15–3.32 Å
Volume 251.0 Å³ per formula unit, formation energy −143 kcal/mol

---

K2TiS3
Space group C2/c (No. 15), 24 atoms in the conventional cell
Cell: a = 11.617 Å, b = 8.220 Å, c = 6.520 Å, β = 94.54 °
K ×8 at 0.6591 0.8341 0.7138; neighbours 6 S at 3.12–3.42 Å
Ti ×4 at 0.5000 0.4149 0.7500; neighbours 5 S at 2.20–2.44 Å
S ×4 at 0.5000 0.8527 0.2500; neighbours 1 Ti at 2.20 Å, 4 K at 3.19–3.42 Å
S ×8 at 0.1389 0.0193 0.0004; neighbours 2 Ti at 2.36–2.44 Å, 4 K at 3.12–3.22 Å
Volume 155.2 Å³ per formula unit, formation energy −212 kcal/mol

---

KTiS2
Space group R-3m (No. 166), 12 atoms in the conventional cell
Cell: a = 3.612 Å, c = 21.687 Å
K ×3 at 0.0000 0.0000 0.5000; neighbours 6 S at 3.05 Å
Ti ×3 at 0.6667 0.3333 0.3333; neighbours 6 S at 2.50 Å
S ×6 at 0.3333 0.6667 0.3971; neighbours 3 Ti at 2.50 Å, 3 K at 3.05 Å
Volume 81.7 Å³ per formula unit, formation energy −142 kcal/mol

---

KTlS2
Space group C2/c (No. 15), 64 atoms in the conventional cell
Cell: a = 11.063 Å, b = 11.064 Å, c = 15.023 Å, β = 100.72 °
K ×8 at 0.2826 0.0612 0.3776; neighbours 7 S at 3.19–4.04 Å
K ×8 at 0.4651 0.3109 0.1168; neighbours 7 S at 3.13–4.00 Å
Tl ×8 at 0.6001 0.6874 0.1533; neighbours 4 S at 2.49–2.52 Å
Tl ×8 at 0.6489 0.9364 0.3466; neighbours 4 S at 2.49–2.51 Å
S ×8 at 0.7644 0.8115 0.2506; neighbours 2 Tl at 2.51 Å, 4 K at 3.26–3.35 Å
S ×8 at 0.5499 0.8133 0.4518; neighbours 2 Tl at 2.49 Å, 3 K at 3.13–4.04 Å
S ×4 at 0.5000 0.0761 0.2500; neighbours 2 Tl at 2.51 Å, 4 K at 3.26–3.35 Å
S ×8 at 0.2010 0.0636 0.0484; neighbours 2 Tl at 2.50 Å, 3 K at 3.13–4.00 Å
S ×4 at 0.5000 0.5477 0.2500; neighbours 2 Tl at 2.51 Å, 4 K at 3.28–3.35 Å
Volume 112.9 Å³ per formula unit, formation energy −70 kcal/mol